Crystal structures of MgTi2P2O10 (computed, ±2 kcal/mol)

A) P1, 163.1 Å³ per formula unit, relative energy 38.5 kcal/mol; a = 6.681 Å, b = 6.685 Å, c = 8.836 Å, α = 102.2 °, β = 102.2 °, γ = 115.8 °
   Mg: 6 O at 2.17–2.49 Å
   Ti: 6 O at 1.67–2.20 Å
   P: 4 O at 1.52–1.55 Å
   O: 0 to 1 P at 1.52–1.55 Å, 1 to 2 Ti at 1.67–2.20 Å, 0 to 1 Mg at 2.17–2.49 Å

B) P2_1/c, 171.9 Å³ per formula unit, relative energy 0.0 kcal/mol; a = 7.333 Å, b = 7.362 Å, c = 7.336 Å, β = 119.8 °
   Mg: 6 O at 2.04–2.07 Å
   Ti: 6 O at 1.71–2.23 Å
   P: 4 O at 1.52–1.54 Å
   O: 0 to 1 P at 1.52–1.54 Å, 1 to 2 Ti at 1.71–2.23 Å, 0 to 1 Mg at 2.04–2.07 Å

---

Crystal structures of TiP4O12 (±11 kJ/mol)

A) Pbcn, 227.6 Å³ per formula unit, relative energy 0.0 kJ/mol
   Ti: 6 O at 1.85–2.00 Å
   P: 4 O at 1.44–1.61 Å
   O: 1 to 2 P at 1.44–1.61 Å, 0 to 1 Ti at 1.85–2.00 Å

B) C2/c, 209.3 Å³ per formula unit, relative energy 32.2 kJ/mol
   Ti: 6 O at 1.89–1.98 Å
   P: 4 O at 1.44–1.62 Å
   O: 1 to 2 P at 1.44–1.62 Å, 0 to 1 Ti at 1.89–1.98 Å

C) C2/c, 207.1 Å³ per formula unit, relative energy 4.2 kJ/mol
   Ti: 6 O at 1.89–1.97 Å
   P: 4 O at 1.45–1.61 Å
   O: 1 to 2 P at 1.45–1.61 Å, 0 to 1 Ti at 1.89–1.97 Å